# Crystal structures (calculated, from a machine-learned potential, ±1.2 kcal/mol per atom)

Li5Fe2V3O10
Space group P-1 (No. 2), 20 atoms in the conventional cell
Cell: a = 5.049 Å, b = 5.051 Å, c = 7.777 Å, α = 71.14 °, β = 71.52 °, γ = 80.07 °
Li ×2 at 0.2179 0.4968 0.5850; neighbours 6 O at 2.06–2.27 Å
Li ×2 at 0.3865 0.4851 0.2249; neighbours 6 O at 1.99–2.33 Å
Li ×1 at 0.5000 0.0000 0.5000; neighbours 6 O at 2.06–2.20 Å
V ×2 at 0.6892 0.9970 0.1079; neighbours 6 O at 1.91–2.08 Å
V ×1 at 0.0000 0.5000 0.0000; neighbours 6 O at 1.99–2.06 Å
Fe ×2 at 0.0964 0.9865 0.3162; neighbours 6 O at 1.93–2.12 Å
O ×2 at 0.0554 0.7630 0.1391; neighbours 3 V at 2.05–2.07 Å, 1 Fe at 2.12 Å, 2 Li at 2.12–2.27 Å
O ×2 at 0.3306 0.2384 0.0531; neighbours 3 V at 2.01–2.08 Å, 1 Fe at 2.12 Å, 2 Li at 2.20–2.33 Å
O ×2 at 0.1398 0.2365 0.4529; neighbours 2 Fe at 1.93–1.97 Å, 4 Li at 1.99–2.10 Å
O ×2 at 0.2350 0.7526 0.7695; neighbours 2 V at 1.96–1.99 Å, 3 Li at 2.08–2.25 Å, 1 Fe at 2.09 Å
O ×2 at 0.4562 0.7675 0.3330; neighbours 1 V at 1.91 Å, 1 Fe at 1.98 Å, 4 Li at 2.00–2.12 Å
Volume 177.5 Å³ per formula unit, formation energy −1050 kcal/mol

---

DyH9C5N2O8
Space group C222_1 (No. 20), 100 atoms in the conventional cell
Cell: a = 6.626 Å, b = 18.469 Å, c = 8.409 Å
Dy ×4 at 0.5000 0.8568 0.2500; neighbours 8 O at 2.29–2.40 Å
H ×4 at 0.0000 0.8483 0.7500; neighbours 1 C at 1.09 Å
H ×8 at 0.8412 0.9946 0.8264; neighbours 1 N at 1.02 Å
H ×8 at 0.7628 0.9093 0.8980; neighbours 1 N at 1.02 Å
H ×4 at 0.0000 0.8139 0.2500; neighbours 1 C at 1.10 Å
H ×4 at 0.2608 0.0000 0.0000; neighbours 1 C at 1.10 Å
H ×8 at 0.7881 0.7880 0.5557; neighbours 1 C at 1.10 Å
C ×4 at 0.0000 0.8733 0.2500; neighbours 1 H at 1.10 Å, 2 O at 1.26 Å
C ×4 at 0.4266 0.0000 0.0000; neighbours 1 H at 1.10 Å, 2 O at 1.25 Å
C ×8 at 0.7645 0.7427 0.4728; neighbours 1 H at 1.10 Å, 2 O at 1.25 Å
C ×4 at 0.0000 0.9071 0.7500; neighbours 1 H at 1.09 Å, 2 N at 1.31 Å
N ×8 at 0.8594 0.9399 0.8322; neighbours 2 H at 1.02 Å, 1 C at 1.31 Å
O ×8 at 0.1646 0.9050 0.2249; neighbours 1 C at 1.26 Å, 1 Dy at 2.40 Å
O ×8 at 0.5170 0.9498 0.0699; neighbours 1 C at 1.25 Å, 1 Dy at 2.29 Å
O ×8 at 0.6797 0.7556 0.3424; neighbours 1 C at 1.26 Å, 1 Dy at 2.35 Å
O ×8 at 0.6765 0.8187 0.0160; neighbours 1 C at 1.25 Å, 1 Dy at 2.39 Å
Volume 257.3 Å³ per formula unit, formation energy −632 kcal/mol

---

LiW3
Space group Pm-3m (No. 221), 4 atoms in the conventional cell
Cell: a = 3.905 Å
Li ×1 at 0.5000 0.5000 0.5000; neighbours 12 W at 2.76 Å
W ×3 at 0.5000 0.0000 0.0000; neighbours 14 W at 2.76–3.91 Å, 4 Li at 2.76 Å
Volume 59.6 Å³ per formula unit, formation energy 56 kcal/mol
Same arrangement of atoms: Pm3Sn, Pm3Pb, Ti3C, Nd3In